## Crystal structures (computed, from a machine-learned potential, ±0.04 eV per atom)

### Pb8Y6OF32
Space group R3 (No. 146), 141 atoms in the conventional cell
Cell: a = 10.855 Å, c = 20.010 Å
Y ×9; neighbours 8 F at 2.21–2.33 Å
Y ×9; neighbours 8 F at 2.21–2.31 Å
Pb ×9; neighbours 7 F at 2.48–2.65 Å
Pb ×9; neighbours 1 O at 2.25 Å, 5 F at 2.41–2.87 Å
Pb ×3; neighbours 10 F at 2.50–2.93 Å
Pb ×3; neighbours 10 F at 2.28–2.91 Å
O ×3; neighbours 3 Pb at 2.25 Å
F ×9; neighbours 1 Y at 2.27 Å, 2 Pb at 2.48–2.53 Å
F ×9; neighbours 1 Y at 2.31 Å, 3 Pb at 2.41–2.64 Å
F ×9; neighbours 2 Y at 2.21 Å
F ×9; neighbours 2 Y at 2.29 Å, 2 Pb at 2.56–2.87 Å
F ×9; neighbours 2 Y at 2.25–2.27 Å, 1 Pb at 2.93 Å
F ×9; neighbours 2 Y at 2.24 Å, 1 Pb at 2.91 Å
F ×3; neighbours 4 Pb at 2.28–2.56 Å
F ×9; neighbours 1 Y at 2.28 Å, 2 Pb at 2.48 Å
F ×9; neighbours 2 Y at 2.24–2.27 Å
F ×9; neighbours 1 Y at 2.24 Å, 3 Pb at 2.50–2.62 Å
F ×9; neighbours 2 Y at 2.29–2.33 Å, 2 Pb at 2.55–2.65 Å
F ×3; neighbours 4 Pb at 2.50–2.62 Å
Volume 680.6 Å³ per formula unit, formation energy -159.24 eV per formula unit

### PbZr6O2F22
Space group P6_3mc (No. 186), 62 atoms in the conventional cell
Cell: a = 7.481 Å, c = 14.950 Å
Zr ×6; neighbours 8 F at 2.08–2.46 Å, 1 O at 2.10 Å
Zr ×6; neighbours 1 O at 2.04 Å, 7 F at 2.07–2.19 Å
Pb ×2; neighbours 9 F at 2.48–2.94 Å
O ×2; neighbours 3 Zr at 2.10 Å
O ×2; neighbours 3 Zr at 2.04 Å
F ×12; neighbours 2 Zr at 2.08 Å
F ×6; neighbours 2 Zr at 2.14 Å, 1 Pb at 2.94 Å
F ×6; neighbours 2 Zr at 2.09 Å
F ×6; neighbours 2 Zr at 2.07–2.11 Å
F ×6; neighbours 2 Zr at 2.24 Å, 1 Pb at 2.48 Å
F ×6; neighbours 2 Zr at 2.19 Å, 1 Pb at 2.68 Å
F ×2; neighbours 3 Zr at 2.46 Å
Volume 362.3 Å³ per formula unit, formation energy -118.49 eV per formula unit

### PrOF
Space group F-43m (No. 216), 12 atoms in the conventional cell
Cell: a = 5.607 Å
Pr ×4; neighbours 4 F at 2.43 Å, 4 O at 2.43 Å
O ×4; neighbours 4 Pr at 2.43 Å
F ×4; neighbours 4 Pr at 2.43 Å
Volume 44.1 Å³ per formula unit, formation energy -12.23 eV per formula unit
Same arrangement of atoms: LiMgN, LiScSn

### Pr5Si2Se3O17F
Space group P-1 (No. 2), 56 atoms in the conventional cell
Cell: a = 6.976 Å, b = 9.765 Å, c = 12.799 Å, α = 70.36 °, β = 76.70 °, γ = 69.45 °
Pr ×2; neighbours 8 O at 2.38–2.64 Å
Pr ×2; neighbours 8 O at 2.42–2.54 Å
Pr ×2; neighbours 1 F at 2.35 Å, 8 O at 2.36–3.21 Å
Pr ×2; neighbours 1 F at 2.30 Å, 8 O at 2.40–2.83 Å
Pr ×2; neighbours 9 O at 2.33–3.15 Å, 1 F at 2.43 Å
Si ×2; neighbours 4 O at 1.62–1.65 Å
Si ×2; neighbours 4 O at 1.61–1.65 Å
Se ×2; neighbours 3 O at 1.69–1.71 Å
Se ×2; neighbours 3 O at 1.68–1.70 Å
Se ×2; neighbours 3 O at 1.66–1.73 Å
O ×2; neighbours 1 Si at 1.63 Å, 2 Pr at 2.39–2.44 Å
O ×2; neighbours 1 Si at 1.62 Å, 4 Pr at 2.41–3.21 Å
O ×2; neighbours 1 Si at 1.64 Å, 2 Pr at 2.38–2.42 Å
O ×2; neighbours 1 Si at 1.65 Å, 3 Pr at 2.45–2.56 Å
O ×2; neighbours 1 Si at 1.62 Å, 3 Pr at 2.36–3.15 Å
O ×2; neighbours 1 Si at 1.61 Å, 2 Pr at 2.33–2.47 Å
O ×2; neighbours 1 Si at 1.64 Å, 3 Pr at 2.49–2.52 Å
O ×2; neighbours 1 Si at 1.65 Å, 3 Pr at 2.47–2.58 Å
O ×2; neighbours 1 Se at 1.69 Å, 2 Pr at 2.45 Å
O ×2; neighbours 1 Se at 1.69 Å, 2 Pr at 2.46–2.48 Å
O ×2; neighbours 1 Se at 1.71 Å, 2 Pr at 2.42–2.60 Å
O ×2; neighbours 1 Se at 1.68 Å, 2 Pr at 2.54–2.68 Å
O ×2; neighbours 1 Se at 1.70 Å, 2 Pr at 2.42–2.63 Å
O ×2; neighbours 1 Se at 1.70 Å, 3 Pr at 2.51–2.91 Å
O ×2; neighbours 1 Se at 1.66 Å, 1 Pr at 2.40 Å
O ×2; neighbours 1 Se at 1.70 Å, 2 Pr at 2.40–2.49 Å
O ×2; neighbours 1 Se at 1.73 Å, 3 Pr at 2.52–2.71 Å
F ×2; neighbours 3 Pr at 2.30–2.43 Å
Volume 381.3 Å³ per formula unit, formation energy -81.70 eV per formula unit

### PtO2F6
Space group C2/c (No. 15), 72 atoms in the conventional cell
Cell: a = 13.428 Å, b = 9.887 Å, c = 9.833 Å, β = 132.48 °
Pt ×4; neighbours 6 F at 1.87–1.90 Å
Pt ×4; neighbours 6 F at 1.86–1.91 Å
O ×8; neighbours 1 O at 1.13 Å
O ×8; neighbours 1 O at 1.12 Å
F ×8; neighbours 1 Pt at 1.87 Å
F ×8; neighbours 1 Pt at 1.87 Å
F ×8; neighbours 1 Pt at 1.86 Å
F ×8; neighbours 1 Pt at 1.86 Å
F ×8; neighbours 1 Pt at 1.90 Å
F ×8; neighbours 1 Pt at 1.91 Å
Volume 120.3 Å³ per formula unit, formation energy -7.10 eV per formula unit

### PuOF
Space group P4/nmm (No. 129), 6 atoms in the conventional cell
Cell: a = 3.972 Å, c = 5.698 Å
Pu ×2; neighbours 4 O at 2.33 Å, 4 F at 2.56 Å
O ×2; neighbours 4 Pu at 2.33 Å
F ×2; neighbours 4 Pu at 2.56 Å
Volume 44.9 Å³ per formula unit, formation energy -11.48 eV per formula unit
Same arrangement of atoms: YOF, ScOF, BiOF, CeOF